## AB2C2 (P4/mbm), A = La, Ce, Pr, Nd, Sm, Gd, Tb, Dy, Ho, Er, Tm and Lu (calculated, machine-learned potential, ±0.05 eV/atom)

| compound | a (Å) | c (Å) | volume per formula unit (Å³) | A–C distance (Å) | energy of formation (eV/atom) |
| --- | --- | --- | --- | --- | --- |
| LaB2C2 | 5.387 | 3.938 | 57.1 | 2.82 | -0.515 |
| CeB2C2 | 5.370 | 3.831 | 55.2 | 2.78 | -0.541 |
| PrB2C2 | 5.367 | 3.784 | 54.5 | 2.76 | -0.540 |
| NdB2C2 | 5.361 | 3.744 | 53.8 | 2.75 | -0.543 |
| SmB2C2 | 5.352 | 3.668 | 52.5 | 2.72 | -0.550 |
| GdB2C2 | 5.344 | 3.609 | 51.5 | 2.70 | -0.533 |
| TbB2C2 | 5.335 | 3.562 | 50.7 | 2.68 | -0.543 |
| DyB2C2 | 5.329 | 3.527 | 50.1 | 2.66 | -0.544 |
| HoB2C2 | 5.322 | 3.496 | 49.5 | 2.65 | -0.545 |
| ErB2C2 | 5.315 | 3.468 | 49.0 | 2.64 | -0.543 |
| TmB2C2 | 5.309 | 3.446 | 48.6 | 2.63 | -0.531 |
| LuB2C2 | 5.298 | 3.410 | 47.9 | 2.62 | -0.489 |